Crystal structures (computed, ±0.7 kcal/mol per atom)

### SnO2
Space group P4_2/mnm (No. 136), 6 atoms in the conventional cell
Cell: a = 4.724 Å, c = 3.178 Å
Sn ×2 at 0.0000 0.0000 0.5000; neighbours 6 O at 2.04 Å
O ×4 at 0.6942 0.3058 0.5000; neighbours 3 Sn at 2.04 Å
Volume 35.5 Å³ per formula unit, formation energy -138 kcal/mol

### CsSbS6O18F6
Space group R-3 (No. 148), 96 atoms in the conventional cell
Cell: a = 11.748 Å, c = 11.596 Å
Cs ×3 at 0.3333 0.6667 0.6667; neighbours 12 O at 3.20–3.24 Å
Sb ×3 at 0.3333 0.6667 0.1667; neighbours 6 O at 1.96 Å
S ×18 at 0.5636 0.7202 0.9862; neighbours 3 O at 1.41–1.54 Å, 1 F at 1.54 Å
O ×18 at 0.2373 0.7316 0.0751; neighbours 1 S at 1.54 Å, 1 Sb at 1.96 Å
O ×18 at 0.1711 0.8599 0.9655; neighbours 1 S at 1.41 Å, 1 Cs at 3.20 Å
O ×18 at 0.4780 0.6453 0.8963; neighbours 1 S at 1.41 Å, 1 Cs at 3.24 Å
F ×18 at 0.0836 0.7106 0.2720; neighbours 1 S at 1.54 Å
Volume 462.0 Å³ per formula unit, formation energy -1210 kcal/mol

### Li6MnV3P6O24
Space group P1 (No. 1), 80 atoms in the conventional cell
Cell: a = 9.590 Å, b = 9.699 Å, c = 9.707 Å, α = 85.91 °, β = 86.70 °, γ = 86.62 °
Li: neighbours 3 to 5 O at 1.82–2.46 Å
Mn: neighbours 6 O at 1.84–2.24 Å
V: neighbours 6 O at 1.89–2.08 Å, 0 to 2 V at 2.81–2.87 Å
P: neighbours 4 O at 1.50–1.60 Å
O: neighbours 1 P at 1.50–1.60 Å, 0 to 1 Mn at 1.84–2.24 Å, 0 to 3 Li at 1.82–2.46 Å, 0 to 2 V at 1.89–2.08 Å
Volume 448.8 Å³ per formula unit, formation energy -2372 kcal/mol

### LiVC2O6
Space group P2_1/c (No. 14), 20 atoms in the conventional cell
Cell: a = 4.327 Å, b = 5.730 Å, c = 8.581 Å, β = 118.77 °
Li ×2 at 0.5000 0.0000 0.0000; neighbours 6 O at 2.09–2.26 Å
V ×2 at 0.0000 0.0000 0.5000; neighbours 6 O at 1.97–2.06 Å
C ×4 at 0.2599 0.6353 0.7546; neighbours 3 O at 1.27–1.29 Å
O ×4 at 0.9971 0.9506 0.2617; neighbours 1 C at 1.27 Å, 1 V at 2.06 Å, 1 Li at 2.26 Å
O ×4 at 0.2373 0.6958 0.6051; neighbours 1 C at 1.29 Å, 1 V at 2.00 Å, 1 Li at 2.09 Å
O ×4 at 0.5508 0.6731 0.8987; neighbours 1 C at 1.29 Å, 1 V at 1.97 Å, 1 Li at 2.12 Å
Volume 93.2 Å³ per formula unit, formation energy -450 kcal/mol